Crystal structure (computed, from a machine-learned potential, ±0.03 eV/atom)

### BaTiO3
Space group R3m (No. 160), 15 atoms in the conventional cell
Cell: a = 5.643 Å, c = 6.950 Å
Ba ×3 at 0.3333 0.6667 0.6669; neighbours 12 O at 2.76–2.90 Å
Ti ×3 at 0.3333 0.6667 0.1806; neighbours 6 O at 1.87–2.14 Å
O ×9 at 0.1692 0.8308 0.3190; neighbours 2 Ti at 1.87–2.14 Å, 4 Ba at 2.76–2.90 Å
Volume 63.9 Å³ per formula unit, formation energy -3.445 eV/atom